# Crystal structures (calculated, from a machine-learned potential, ±1.2 kcal/mol per atom)

### CuV2H3O7
Space group P-1 (No. 2), 26 atoms in the conventional cell
Cell: a = 5.083 Å, b = 5.263 Å, c = 10.305 Å, α = 99.98 °, β = 101.77 °, γ = 100.93 °
V ×2; neighbours 6 O at 1.61–2.29 Å
V ×2; neighbours 4 O at 1.68–1.76 Å
Cu ×1; neighbours 6 O at 1.96–2.35 Å
Cu ×1; neighbours 4 O at 1.94 Å
H ×2; neighbours 1 O at 0.97 Å
H ×2; neighbours 1 O at 0.98 Å
H ×2; neighbours 1 O at 0.97 Å
O ×2; neighbours 1 V at 1.68 Å, 1 Cu at 1.96 Å
O ×2; neighbours 2 V at 1.71–1.96 Å
O ×2; neighbours 2 V at 1.71–2.00 Å
O ×2; neighbours 2 V at 1.76–2.00 Å, 1 Cu at 1.94 Å
O ×2; neighbours 1 V at 1.61 Å, 1 Cu at 2.35 Å
O ×2; neighbours 1 H at 0.97 Å, 1 Cu at 1.95 Å, 2 V at 2.03–2.29 Å
O ×2; neighbours 2 H at 0.97 Å, 1 Cu at 1.96 Å
Volume 129.2 Å³ per formula unit, formation energy −523 kcal/mol

### TmGe3
Space group Cmcm (No. 63), 16 atoms in the conventional cell
Cell: a = 3.972 Å, b = 20.399 Å, c = 3.866 Å
Tm ×4; neighbours 10 Ge at 2.90–3.19 Å, 6 Tm at 3.86–3.97 Å
Ge ×4; neighbours 2 Ge at 2.54 Å, 6 Tm at 2.90–3.19 Å
Ge ×4; neighbours 5 Ge at 2.48–2.77 Å, 2 Tm at 2.94 Å
Ge ×4; neighbours 5 Ge at 2.48–2.77 Å, 2 Tm at 2.94 Å
Volume 78.3 Å³ per formula unit, formation energy −45 kcal/mol

### BaMg14Co
Space group P-6m2 (No. 187), 16 atoms in the conventional cell
Cell: a = 6.506 Å, c = 10.391 Å
Ba ×1; neighbours 12 Mg at 3.25–3.43 Å
Mg ×3; neighbours 10 Mg at 3.00–3.38 Å, 2 Co at 3.25 Å
Mg ×3; neighbours 10 Mg at 3.10–3.44 Å, 2 Ba at 3.25 Å
Mg ×6; neighbours 1 Co at 2.94 Å, 10 Mg at 3.00–3.44 Å, 1 Ba at 3.43 Å
Mg ×2; neighbours 12 Mg at 3.15–3.28 Å
Co ×1; neighbours 12 Mg at 2.94–3.25 Å
Volume 380.9 Å³ per formula unit, formation energy 54 kcal/mol
Same arrangement of atoms: Mg14NbW, Mg14CrZn, Mg14VSb, NaMg14Fe

### Sc2CrC3
Space group Pbam (No. 55), 24 atoms in the conventional cell
Cell: a = 5.789 Å, b = 14.096 Å, c = 3.246 Å
Sc ×4; neighbours 7 C at 2.21–2.45 Å, 6 Cr at 2.80–3.77 Å, 7 Sc at 3.18–3.44 Å
Sc ×2; neighbours 6 C at 2.30–2.66 Å, 2 Cr at 2.77 Å, 10 Sc at 3.18–3.32 Å
Sc ×2; neighbours 6 C at 2.25–2.46 Å, 4 Cr at 2.95 Å, 8 Sc at 3.25–3.44 Å
Cr ×4; neighbours 5 C at 1.98–2.09 Å, 9 Sc at 2.77–3.77 Å, 2 Cr at 3.25 Å
C ×4; neighbours 2 Cr at 1.98 Å, 4 Sc at 2.21–2.30 Å
C ×4; neighbours 1 C at 1.47 Å, 2 Cr at 2.02–2.09 Å, 4 Sc at 2.32–2.45 Å
C ×4; neighbours 1 C at 1.47 Å, 1 Cr at 2.04 Å, 5 Sc at 2.36–2.66 Å
Volume 66.2 Å³ per formula unit, formation energy −68 kcal/mol

### InPbP2
Space group P4mm (No. 99), 4 atoms in the conventional cell
Cell: a = 3.845 Å, c = 6.350 Å
In ×1; neighbours 4 P at 2.76 Å, 2 Pb at 2.95–3.40 Å
P ×1; neighbours 1 P at 2.16 Å, 4 Pb at 2.83 Å
P ×1; neighbours 1 P at 2.16 Å, 4 In at 2.76 Å
Pb ×1; neighbours 4 P at 2.83 Å, 2 In at 2.95–3.40 Å
Volume 93.9 Å³ per formula unit, formation energy 7 kcal/mol

### Co3FeO8
Space group R-3m (No. 166), 36 atoms in the conventional cell
Cell: a = 5.606 Å, c = 13.089 Å
Fe ×3; neighbours 6 O at 1.86 Å
Co ×9; neighbours 6 O at 1.86–1.88 Å
O ×18; neighbours 1 Fe at 1.86 Å, 2 Co at 1.88 Å
O ×6; neighbours 3 Co at 1.86 Å
Volume 118.7 Å³ per formula unit, formation energy −272 kcal/mol
Same arrangement of atoms: Mn3SbO8, Mn3VO8, Co3NiO8, Co3TeO8

# Crystal structures (±0.05 eV/atom)

AgCNO
Space group R-3 (No. 148), 72 atoms in the conventional cell
Cell: a = 15.345 Å, c = 5.677 Å
Ag ×18 at 0.1280 0.5229 0.6679; neighbours 2 C at 2.16 Å, 2 O at 2.49–2.74 Å
C ×18 at 0.1214 0.6175 0.9425; neighbours 1 N at 1.17 Å, 2 Ag at 2.16 Å
N ×18 at 0.0893 0.6115 0.1328; neighbours 1 C at 1.17 Å, 1 O at 1.24 Å
O ×18 at 0.9379 0.2164 0.3328; neighbours 1 N at 1.24 Å, 2 Ag at 2.49–2.74 Å
Volume 64.3 Å³ per formula unit, formation energy 0.428 eV/atom

Mn12O7F17
Space group P1 (No. 1), 36 atoms in the conventional cell
Cell: a = 4.696 Å, b = 5.593 Å, c = 15.599 Å, α = 89.88 °, β = 89.07 °, γ = 86.16 °
Mn ×1 at 0.0120 0.1765 0.4197; neighbours 3 O at 1.88–2.08 Å, 3 F at 1.99–2.36 Å
Mn ×1 at 0.0069 0.8217 0.2410; neighbours 5 F at 1.99–2.23 Å, 1 O at 2.12 Å
Mn ×1 at 0.0064 0.1448 0.0783; neighbours 2 O at 1.90–1.95 Å, 4 F at 1.96–2.13 Å
Mn ×1 at 0.0636 0.1911 0.7553; neighbours 2 O at 2.02–2.07 Å, 3 F at 2.09–2.21 Å
Mn ×1 at 0.0099 0.8313 0.5767; neighbours 5 F at 2.04–2.19 Å, 1 O at 2.09 Å
Mn ×1 at 0.0336 0.8327 0.9057; neighbours 5 F at 2.01–2.20 Å, 1 O at 2.01 Å
Mn ×1 at 0.4700 0.3493 0.5772; neighbours 1 O at 1.80 Å, 5 F at 1.95–2.04 Å
Mn ×1 at 0.5250 0.3514 0.9203; neighbours 2 O at 1.86–1.97 Å, 4 F at 1.93–2.07 Å
Mn ×1 at 0.5217 0.3167 0.2633; neighbours 5 F at 2.02–2.30 Å, 1 O at 2.10 Å
Mn ×1 at 0.5011 0.6461 0.0837; neighbours 2 O at 1.88–1.97 Å, 4 F at 1.95–2.14 Å
Mn ×1 at 0.4895 0.6610 0.4187; neighbours 3 O at 1.90–2.06 Å, 3 F at 2.02–2.09 Å
Mn ×1 at 0.4955 0.6548 0.7556; neighbours 2 O at 1.77–1.92 Å, 4 F at 1.95–2.13 Å
O ×1 at 0.2372 0.8869 0.1263; neighbours 3 Mn at 1.88–2.12 Å
O ×1 at 0.2232 0.9042 0.4617; neighbours 3 Mn at 1.88–2.09 Å
O ×1 at 0.2750 0.8923 0.8013; neighbours 3 Mn at 1.77–2.02 Å
O ×1 at 0.2617 0.4124 0.4832; neighbours 3 Mn at 1.80–2.08 Å
O ×1 at 0.3169 0.4141 0.8215; neighbours 3 Mn at 1.86–2.07 Å
O ×1 at 0.7263 0.3773 0.0292; neighbours 3 Mn at 1.95–1.97 Å
O ×1 at 0.7381 0.4044 0.3747; neighbours 3 Mn at 1.89–2.10 Å
F ×1 at 0.1874 0.1174 0.3039; neighbours 3 Mn at 1.99–2.15 Å
F ×1 at 0.2263 0.1108 0.6328; neighbours 3 Mn at 2.00–2.12 Å
F ×1 at 0.2329 0.1258 0.9714; neighbours 3 Mn at 1.96–2.20 Å
F ×1 at 0.2486 0.3868 0.1434; neighbours 3 Mn at 2.10–2.30 Å
F ×1 at 0.2619 0.6023 0.3106; neighbours 3 Mn at 1.99–2.07 Å
F ×1 at 0.2314 0.5814 0.6500; neighbours 3 Mn at 2.00–2.13 Å
F ×1 at 0.2830 0.6080 0.9800; neighbours 3 Mn at 1.95–2.03 Å
F ×1 at 0.7038 0.6074 0.1920; neighbours 3 Mn at 1.96–2.18 Å
F ×1 at 0.6902 0.6292 0.5369; neighbours 3 Mn at 2.03–2.09 Å
F ×1 at 0.7684 0.5969 0.8610; neighbours 3 Mn at 2.01–2.11 Å
F ×1 at 0.7014 0.3731 0.6864; neighbours 3 Mn at 2.04–2.21 Å
F ×1 at 0.7657 0.1057 0.1820; neighbours 3 Mn at 1.98–2.11 Å
F ×1 at 0.7583 0.1268 0.5248; neighbours 3 Mn at 1.95–2.13 Å
F ×1 at 0.7273 0.8961 0.3561; neighbours 3 Mn at 2.02–2.36 Å
F ×1 at 0.7684 0.8784 0.0208; neighbours 3 Mn at 2.10–2.17 Å
F ×1 at 0.7833 0.1246 0.8602; neighbours 3 Mn at 1.93–2.13 Å
F ×1 at 0.7482 0.8603 0.6943; neighbours 2 Mn at 1.95–2.19 Å
Volume 408.8 Å³ per formula unit, formation energy -2.538 eV/atom

CH3O3
Space group P2_1/c (No. 14), 28 atoms in the conventional cell
Cell: a = 4.543 Å, b = 4.284 Å, c = 12.670 Å, β = 100.01 °
H ×4 at 0.0795 0.3231 0.2675; neighbours 1 O at 0.97 Å
H ×4 at 0.6295 0.2264 0.1359; neighbours 1 O at 1.00 Å
H ×4 at 0.9689 0.4292 0.3710; neighbours 1 O at 0.97 Å
C ×4 at 0.5863 0.0477 0.4553; neighbours 2 O at 1.21–1.30 Å, 1 C at 1.54 Å
O ×4 at 0.5296 0.8891 0.3665; neighbours 1 H at 1.00 Å, 1 C at 1.30 Å
O ×4 at 0.7645 0.2604 0.4699; neighbours 1 C at 1.21 Å
O ×4 at 0.0870 0.4960 0.3180; neighbours 2 H at 0.97 Å
Volume 60.7 Å³ per formula unit, formation energy -1.120 eV/atom

HoRh2Tl
Space group Fm-3m (No. 225), 16 atoms in the conventional cell
Cell: a = 6.581 Å
Ho ×4 at 0.5000 0.0000 0.5000; neighbours 8 Rh at 2.85 Å, 6 Tl at 3.29 Å, 12 Ho at 4.65 Å
Tl ×4 at 0.5000 0.5000 0.5000; neighbours 8 Rh at 2.85 Å, 6 Ho at 3.29 Å
Rh ×8 at 0.2500 0.7500 0.2500; neighbours 4 Ho at 2.85 Å, 4 Tl at 2.85 Å, 6 Rh at 3.29 Å
Volume 71.2 Å³ per formula unit, formation energy -0.642 eV/atom
Same arrangement of atoms: MgTmPd2, DyNpRu2, YRh2In, SmYIr2

Ho2Ni2Al
Space group Immm (No. 71), 10 atoms in the conventional cell
Cell: a = 4.150 Å, b = 5.345 Å, c = 8.262 Å
Ho ×4 at 0.0000 0.5000 0.7020; neighbours 6 Ni at 2.84–2.94 Å, 4 Al at 3.15–3.22 Å, 7 Ho at 3.34–4.15 Å
Al ×2 at 0.0000 0.0000 0.5000; neighbours 4 Ni at 2.51 Å, 8 Ho at 3.15–3.22 Å
Ni ×4 at 0.5000 0.2647 0.5000; neighbours 2 Al at 2.51 Å, 2 Ni at 2.51–2.83 Å, 6 Ho at 2.84–2.94 Å
Volume 91.6 Å³ per formula unit, formation energy -0.559 eV/atom

Cu2ScO4
Space group C2/c (No. 15), 28 atoms in the conventional cell
Cell: a = 6.480 Å, b = 8.694 Å, c = 5.830 Å, β = 115.68 °
Sc ×4 at 0.5000 0.6049 0.7500; neighbours 8 O at 2.07–2.93 Å
Cu ×4 at 0.7500 0.2500 0.0000; neighbours 4 O at 1.82–1.84 Å
Cu ×4 at 0.5000 0.0000 0.0000; neighbours 4 O at 1.92–1.99 Å
O ×8 at 0.2170 0.9568 0.0440; neighbours 2 Cu at 1.84–1.99 Å, 2 Sc at 2.12–2.27 Å
O ×8 at 0.4716 0.2193 0.9989; neighbours 2 Cu at 1.82–1.92 Å, 2 Sc at 2.07–2.93 Å
Volume 74.0 Å³ per formula unit, formation energy -1.785 eV/atom

GeSe
Space group Pnma (No. 62), 8 atoms in the conventional cell
Cell: a = 10.782 Å, b = 3.796 Å, c = 4.428 Å
Ge ×4 at 0.1212 0.7500 0.1125; neighbours 3 Se at 2.56 Å
Se ×4 at 0.8536 0.7500 0.5028; neighbours 3 Ge at 2.56 Å
Volume 45.3 Å³ per formula unit, formation energy -0.243 eV/atom

Rb2NS2O6
Space group C2/c (No. 15), 44 atoms in the conventional cell
Cell: a = 12.620 Å, b = 7.399 Å, c = 7.577 Å, β = 94.10 °
Rb ×8 at 0.1438 0.1529 0.8478; neighbours 9 O at 2.85–3.35 Å, 1 N at 3.59 Å
S ×8 at 0.1025 0.6789 0.8556; neighbours 3 O at 1.44 Å, 1 N at 1.70 Å
N ×4 at 0.0000 0.5636 0.7500; neighbours 2 S at 1.70 Å, 2 Rb at 3.59 Å
O ×8 at 0.0566 0.7893 0.9883; neighbours 1 S at 1.45 Å, 3 Rb at 2.90–3.12 Å
O ×8 at 0.1712 0.5368 0.9264; neighbours 1 S at 1.44 Å, 3 Rb at 2.92–3.35 Å
O ×8 at 0.1484 0.7844 0.7190; neighbours 1 S at 1.45 Å, 3 Rb at 2.85–2.90 Å
Volume 176.4 Å³ per formula unit, formation energy -1.497 eV/atom